# Relaxed crystal structures (calculated, ±0.03 eV per atom)

### CrGeSbO6
Space group P4_2nm (No. 102), 18 atoms in the conventional cell
Cell: a = 4.507 Å, c = 8.945 Å
Cr ×2 at 0.5000 0.5000 0.6668; neighbours 6 O at 1.96 Å
Ge ×2 at 0.5000 0.5000 0.9997; neighbours 6 O at 1.88–1.90 Å, 1 Sb at 2.99 Å
Sb ×2 at 0.5000 0.5000 0.3337; neighbours 6 O at 1.96 Å, 1 Ge at 2.99 Å
O ×4 at 0.1914 0.8086 0.6611; neighbours 1 Ge at 1.89 Å, 1 Cr at 1.97 Å, 1 Sb at 1.97 Å
O ×4 at 0.2018 0.7982 0.9996; neighbours 1 Ge at 1.90 Å, 1 Sb at 1.96 Å, 1 Cr at 1.97 Å
O ×4 at 0.1903 0.8097 0.3393; neighbours 1 Ge at 1.88 Å, 1 Cr at 1.96 Å, 1 Sb at 1.98 Å
Volume 90.9 Å³ per formula unit, formation energy -17.97 eV per formula unit

### Na5Fe2C2P2O14
Space group P-1 (No. 2), 50 atoms in the conventional cell
Cell: a = 8.282 Å, b = 8.329 Å, c = 10.205 Å, α = 105.65 °, β = 110.68 °, γ = 103.47 °
Na ×2 at 0.2141 0.4439 0.9199; neighbours 7 O at 2.34–2.90 Å
Na ×2 at 0.6831 0.9659 0.9217; neighbours 7 O at 2.34–3.02 Å
Na ×2 at 0.4989 0.5079 0.7314; neighbours 7 O at 2.25–2.99 Å
Na ×2 at 0.7549 0.2424 0.7362; neighbours 7 O at 2.25–2.61 Å
Na ×2 at 0.0026 0.9798 0.7470; neighbours 7 O at 2.26–2.67 Å
Fe ×2 at 0.3110 0.0467 0.6491; neighbours 6 O at 1.91–2.17 Å
Fe ×2 at 0.8316 0.5634 0.6536; neighbours 6 O at 2.01–2.21 Å
P ×2 at 0.0624 0.3017 0.5811; neighbours 4 O at 1.53–1.55 Å
P ×2 at 0.5724 0.8143 0.5823; neighbours 4 O at 1.52–1.56 Å
C ×2 at 0.4734 0.2368 0.9284; neighbours 3 O at 1.25–1.30 Å
C ×2 at 0.9799 0.7243 0.9439; neighbours 3 O at 1.28–1.29 Å
O ×2 at 0.4756 0.6566 0.9392; neighbours 1 C at 1.25 Å, 4 Na at 2.25–2.90 Å
O ×2 at 0.9614 0.1870 0.9145; neighbours 1 C at 1.28 Å, 4 Na at 2.25–2.63 Å
O ×2 at 0.3506 0.0763 0.8708; neighbours 1 C at 1.30 Å, 1 Fe at 2.10 Å, 3 Na at 2.34–3.02 Å
O ×2 at 0.8441 0.5713 0.8743; neighbours 1 C at 1.29 Å, 1 Fe at 2.20 Å, 3 Na at 2.34–2.55 Å
O ×2 at 0.5368 0.2785 0.8373; neighbours 1 C at 1.30 Å, 1 Fe at 2.17 Å, 3 Na at 2.41–2.61 Å
O ×2 at 0.0531 0.7831 0.8663; neighbours 1 C at 1.28 Å, 1 Fe at 2.21 Å, 2 Na at 2.32–2.43 Å
O ×2 at 0.6835 0.7432 0.6920; neighbours 1 P at 1.53 Å, 1 Fe at 2.19 Å, 3 Na at 2.41–2.67 Å
O ×2 at 0.9847 0.4009 0.6778; neighbours 1 P at 1.53 Å, 1 Fe at 2.06 Å, 2 Na at 2.39 Å
O ×2 at 0.1683 0.2108 0.6767; neighbours 1 P at 1.55 Å, 1 Fe at 2.03 Å, 3 Na at 2.51–2.99 Å
O ×2 at 0.5030 0.9395 0.6718; neighbours 1 P at 1.55 Å, 1 Fe at 1.97 Å, 2 Na at 2.37–2.61 Å
O ×2 at 0.5827 0.3333 0.5633; neighbours 1 P at 1.52 Å, 1 Fe at 2.15 Å, 2 Na at 2.27–2.35 Å
O ×2 at 0.0940 0.8395 0.5720; neighbours 1 P at 1.54 Å, 1 Fe at 1.91 Å, 1 Na at 2.32 Å
O ×2 at 0.7069 0.9360 0.5433; neighbours 1 P at 1.56 Å, 1 Fe at 1.96 Å, 2 Na at 2.46–2.61 Å
O ×2 at 0.1955 0.4261 0.5475; neighbours 1 P at 1.53 Å, 1 Fe at 2.01 Å, 1 Na at 2.34 Å
Volume 295.3 Å³ per formula unit, formation energy -53.85 eV per formula unit


# Relaxed crystal structures (±0.05 eV/atom)

BaMgBO3F
Space group Cc (No. 9), 336 atoms in the conventional cell
Cell: a = 17.565 Å, b = 30.379 Å, c = 8.026 Å, β = 90.21 °
Ba: neighbours 2 to 3 F at 2.66–3.31 Å, 8 to 9 O at 2.64–3.62 Å
Mg: neighbours 4 O at 1.93–2.22 Å, 2 F at 1.99–2.09 Å
B: neighbours 3 O at 1.36–1.39 Å
O: neighbours 1 B at 1.36–1.39 Å, 1 to 2 Mg at 1.93–2.22 Å, 2 to 4 Ba at 2.64–3.62 Å
F: neighbours 2 Mg at 1.99–2.09 Å, 2 to 3 Ba at 2.66–3.31 Å
Volume 89.2 Å³ per formula unit, formation energy -3.326 eV/atom

LuNi3
Space group Pm-3m (No. 221), 4 atoms in the conventional cell
Cell: a = 3.788 Å
Lu ×1 at 0.5000 0.5000 0.5000; neighbours 12 Ni at 2.68 Å, 6 Lu at 3.79 Å
Ni ×3 at 0.5000 0.0000 0.0000; neighbours 4 Lu at 2.68 Å, 8 Ni at 2.68 Å
Volume 54.3 Å³ per formula unit, formation energy -0.311 eV/atom
Same arrangement of atoms: SrSn3, ScGa3, SmPt3, HfPd3